# Crystal structure (calculated, ±0.05 eV per atom)

### BaMgPb
Space group P4/nmm (No. 129), 6 atoms in the conventional cell, origin choice 2
Cell: a = 4.919 Å, c = 8.396 Å
Ba ×2 at 0.2500 0.7500 0.0000; neighbours 8 Ba at 3.48–4.92 Å, 4 Pb at 3.54 Å, 4 Mg at 3.88 Å
Mg ×2 at 0.2500 0.2500 0.6428; neighbours 5 Pb at 2.86–3.51 Å, 4 Ba at 3.88 Å
Pb ×2 at 0.2500 0.2500 0.3025; neighbours 5 Mg at 2.86–3.51 Å, 4 Ba at 3.54 Å
Volume 101.6 Å³ per formula unit, formation energy -0.36 eV per formula unit